## Crystal structure (calculated, from a machine-learned potential, ±0.03 eV/atom)

SrLaFeRuO6
Space group Pc (No. 7), 20 atoms in the conventional cell
Cell: a = 5.552 Å, b = 5.532 Å, c = 9.591 Å, β = 125.34 °
Sr ×2 at 0.2463 0.7751 0.2497
La ×2 at 0.7564 0.2825 0.2499
Fe ×2 at 0.5003 0.7534 0.0000
Ru ×2 at 1.0000 0.7507 0.4999
O ×2 at 0.3201 0.2443 0.2490
O ×2 at 0.7530 0.9646 0.5358
O ×2 at 0.1780 0.9671 0.9637
O ×2 at 0.8099 0.4752 0.5328
O ×2 at 0.2432 0.4728 0.9681
O ×2 at 0.6930 0.7396 0.2510
Volume 120.1 Å³ per formula unit, formation energy -2.417 eV/atom


## Crystal structure (±0.03 eV per atom)

### LaFeSbO6
Space group P1 (No. 1), 18 atoms in the conventional cell
Cell: a = 5.496 Å, b = 6.119 Å, c = 7.439 Å, α = 88.18 °, β = 89.16 °, γ = 64.92 °
La ×1 at 0.6744 0.0585 0.7464; neighbours 11 O at 2.44–3.31 Å
La ×1 at 0.8130 0.8332 0.2435; neighbours 9 O at 2.39–2.98 Å
Fe ×1 at 0.4116 0.6961 0.9925; neighbours 5 O at 1.77–1.99 Å
Fe ×1 at 0.0991 0.3005 0.5009; neighbours 6 O at 1.80–2.53 Å
Sb ×1 at 0.3793 0.7148 0.5068; neighbours 6 O at 1.89–2.02 Å
Sb ×1 at 0.0942 0.2861 0.0038; neighbours 6 O at 1.92–2.05 Å
O ×1 at 0.0721 0.3695 0.2593; neighbours 1 Fe at 1.83 Å, 1 Sb at 1.97 Å, 1 La at 2.58 Å
O ×1 at 0.9229 0.0666 0.0209; neighbours 1 Sb at 1.94 Å, 2 La at 2.39–2.49 Å
O ×1 at 0.4348 0.0101 0.4657; neighbours 1 Fe at 1.97 Å, 1 Sb at 1.97 Å, 2 La at 2.52–2.58 Å
O ×1 at 0.4370 0.0023 0.0274; neighbours 1 Sb at 1.95 Å, 1 Fe at 1.96 Å, 2 La at 2.47–2.54 Å
O ×1 at 0.9972 0.9347 0.5001; neighbours 1 Sb at 1.96 Å, 2 La at 2.39–2.44 Å, 1 Fe at 2.53 Å
O ×1 at 0.3933 0.7882 0.7630; neighbours 1 Fe at 1.77 Å, 1 Sb at 1.98 Å, 1 La at 2.70 Å
O ×1 at 0.3651 0.6812 0.2389; neighbours 1 Fe at 1.85 Å, 1 Sb at 2.02 Å, 2 La at 2.77–2.98 Å
O ×1 at 0.7813 0.5755 0.5124; neighbours 1 Fe at 1.84 Å, 1 Sb at 2.00 Å, 2 La at 2.56–3.31 Å
O ×1 at 0.8045 0.6019 0.9769; neighbours 1 Sb at 1.92 Å, 1 Fe at 1.99 Å, 2 La at 2.48–3.05 Å
O ×1 at 0.3756 0.4120 0.5603; neighbours 1 Sb at 1.89 Å, 1 Fe at 1.97 Å, 1 La at 2.48 Å
O ×1 at 0.3543 0.4352 0.9452; neighbours 1 Fe at 1.80 Å, 1 Sb at 2.03 Å, 1 La at 2.70 Å
O ×1 at 0.0698 0.2334 0.7356; neighbours 1 Fe at 1.80 Å, 1 Sb at 2.05 Å, 2 La at 2.80–3.03 Å
Volume 113.2 Å³ per formula unit, formation energy -18.67 eV per formula unit